Relaxed crystal structures (calculated, from a machine-learned potential, ±0.05 eV per atom)

Ba2MgNbVO6
Space group Cm (No. 8), 22 atoms in the conventional cell
Cell: a = 10.186 Å, b = 5.817 Å, c = 6.767 Å, β = 122.51 °
Ba ×2 at 0.2759 0.0000 0.7911
Ba ×2 at 0.6976 0.0000 0.1444
Mg ×2 at 0.9371 0.0000 0.7562
Nb ×2 at 0.9946 0.5000 0.4763
V ×2 at 0.0495 0.0000 0.2251
O ×4 at 0.9388 0.2620 0.2100
O ×2 at 0.7648 0.5000 0.3562
O ×4 at 0.0343 0.7373 0.7054
O ×2 at 0.2095 0.5000 0.5553
Volume 169.1 Å³ per formula unit, formation energy -29.18 eV per formula unit

Mg14VB
Space group P1 (No. 1), 16 atoms in the conventional cell
Cell: a = 6.034 Å, b = 6.503 Å, c = 9.217 Å, α = 89.94 °, β = 89.96 °, γ = 73.51 °
Mg ×1 at 0.8576 0.4286 0.3749
Mg ×1 at 0.8794 0.9199 0.3760
Mg ×1 at 0.3577 0.3690 0.8756
Mg ×1 at 0.3911 0.3370 0.3737
Mg ×1 at 0.0975 0.9258 0.8745
Mg ×1 at 0.4143 0.8114 0.3752
Mg ×1 at 0.6821 0.1696 0.6461
Mg ×1 at 0.6839 0.1624 0.1024
Mg ×1 at 0.6080 0.6938 0.7014
Mg ×1 at 0.6053 0.6886 0.0507
Mg ×1 at 0.1802 0.1305 0.6129
Mg ×1 at 0.1794 0.1302 0.1367
Mg ×1 at 0.1097 0.6224 0.6246
Mg ×1 at 0.1056 0.6244 0.1252
V ×1 at 0.8781 0.3597 0.8751
B ×1 at 0.9701 0.6268 0.8749
Volume 346.8 Å³ per formula unit, formation energy 2.72 eV per formula unit


Relaxed crystal structures (±3 kJ/mol per atom)

### Mn3CrFe2P6O24
Space group P1 (No. 1), 36 atoms in the conventional cell
Cell: a = 8.157 Å, b = 8.247 Å, c = 8.475 Å, α = 60.89 °, β = 61.66 °, γ = 62.17 °
Mn ×1 at 0.1479 0.1385 0.1451
Mn ×1 at 0.3600 0.3553 0.3539
Mn ×1 at 0.6408 0.6484 0.6439
Cr ×1 at 0.8568 0.8569 0.8612
Fe ×1 at 0.0023 0.0040 0.9932
Fe ×1 at 0.5007 0.4980 0.5020
P ×1 at 0.4495 0.7495 0.0489
P ×1 at 0.7516 0.0464 0.4573
P ×1 at 0.0394 0.4619 0.7485
P ×1 at 0.9593 0.5388 0.2454
P ×1 at 0.2509 0.9518 0.5491
P ×1 at 0.5499 0.2511 0.9516
O ×1 at 0.5181 0.3170 0.1017
O ×1 at 0.1116 0.5003 0.3226
O ×1 at 0.2431 0.9104 0.0686
O ×1 at 0.3205 0.1140 0.5055
O ×1 at 0.6067 0.8207 0.0133
O ×1 at 0.4314 0.5898 0.2528
O ×1 at 0.9084 0.0681 0.2550
O ×1 at 0.5905 0.2507 0.4400
O ×1 at 0.0129 0.3848 0.1676
O ×1 at 0.2484 0.4491 0.6037
O ×1 at 0.9426 0.7474 0.0911
O ×1 at 0.1783 0.9827 0.4026
O ×1 at 0.8144 0.0038 0.6169
O ×1 at 0.0478 0.2527 0.8965
O ×1 at 0.7526 0.5488 0.3938
O ×1 at 0.9878 0.6094 0.8323
O ×1 at 0.4138 0.7488 0.5654
O ×1 at 0.0984 0.9322 0.7529
O ×1 at 0.5674 0.4088 0.7476
O ×1 at 0.3902 0.1795 0.9901
O ×1 at 0.6795 0.8913 0.4888
O ×1 at 0.7552 0.0916 0.9322
O ×1 at 0.8906 0.5124 0.6607
O ×1 at 0.4803 0.6851 0.8980
Volume 417.3 Å³ per formula unit, formation energy -7864 kJ/mol

### NaW9O27
Space group P1 (No. 1), 37 atoms in the conventional cell
Cell: a = 8.410 Å, b = 8.486 Å, c = 8.710 Å, α = 65.33 °, β = 67.27 °, γ = 66.64 °
Na ×1 at 0.0115 0.9941 0.9772
W ×1 at 0.5093 0.4952 0.4799
W ×1 at 0.3994 0.0527 0.7007
W ×1 at 0.1777 0.1627 0.1488
W ×1 at 0.9518 0.2750 0.5897
W ×1 at 0.8414 0.8273 0.8133
W ×1 at 0.0658 0.7162 0.3720
W ×1 at 0.2894 0.6049 0.9239
W ×1 at 0.7307 0.3843 0.0381
W ×1 at 0.6193 0.9376 0.2615
O ×1 at 0.3867 0.5576 0.7261
O ×1 at 0.3254 0.8377 0.8447
O ×1 at 0.4970 0.0012 0.5047
O ×1 at 0.4398 0.2790 0.6192
O ×1 at 0.3849 0.0582 0.2302
O ×1 at 0.1603 0.1661 0.6795
O ×1 at 0.4964 0.5038 0.0066
O ×1 at 0.2740 0.6121 0.4525
O ×1 at 0.2724 0.1122 0.9509
O ×1 at 0.1074 0.9466 0.2820
O ×1 at 0.1614 0.6714 0.1714
O ×1 at 0.9427 0.7797 0.6154
O ×1 at 0.8323 0.3318 0.8411
O ×1 at 0.0526 0.2223 0.3944
O ×1 at 0.8849 0.0570 0.7355
O ×1 at 0.9962 0.5005 0.5082
O ×1 at 0.2187 0.3922 0.0627
O ×1 at 0.9413 0.2788 0.1175
O ×1 at 0.6076 0.9462 0.7848
O ×1 at 0.7180 0.3893 0.5641
O ×1 at 0.0510 0.7283 0.8983
O ×1 at 0.8303 0.8361 0.3395
O ×1 at 0.6653 0.1680 0.1724
O ×1 at 0.5518 0.7233 0.3964
O ×1 at 0.7747 0.6139 0.9522
O ×1 at 0.7219 0.8914 0.0615
O ×1 at 0.6085 0.4452 0.2831
Volume 500.0 Å³ per formula unit, formation energy -7848 kJ/mol

### GaS
Space group P6_3/mmc (No. 194), 8 atoms in the conventional cell
Cell: a = 3.581 Å, c = 15.409 Å
Ga ×4 at 0.0000 0.0000 0.1706
S ×4 at 0.6667 0.3333 0.1011
Volume 42.8 Å³ per formula unit, formation energy -156 kJ/mol

### Li5Mn8B8O24
Space group P1 (No. 1), 45 atoms in the conventional cell
Cell: a = 5.209 Å, b = 5.245 Å, c = 19.471 Å, α = 90.74 °, β = 91.60 °, γ = 119.20 °
Li ×1 at 0.8731 0.8210 0.6676
Li ×1 at 0.8225 0.8663 0.4259
Li ×1 at 0.8339 0.8545 0.9191
Li ×1 at 0.1816 0.1672 0.0545
Li ×1 at 0.1287 0.1420 0.2911
Mn ×1 at 0.8041 0.4983 0.3091
Mn ×1 at 0.8408 0.4800 0.8095
Mn ×1 at 0.4836 0.1882 0.4375
Mn ×1 at 0.4926 0.1783 0.9338
Mn ×1 at 0.5375 0.8380 0.0636
Mn ×1 at 0.4851 0.8316 0.5620
Mn ×1 at 0.1671 0.5205 0.1845
Mn ×1 at 0.1950 0.4727 0.6862
B ×1 at 0.8562 0.5057 0.0626
B ×1 at 0.8388 0.4946 0.5635
B ×1 at 0.4855 0.1666 0.1860
B ×1 at 0.5140 0.1469 0.6860
B ×1 at 0.4810 0.8418 0.3091
B ×1 at 0.5095 0.8373 0.8124
B ×1 at 0.1467 0.5115 0.4384
B ×1 at 0.1673 0.5050 0.9355
O ×1 at 0.9113 0.5513 0.4191
O ×1 at 0.9288 0.5336 0.9080
O ×1 at 0.7556 0.4073 0.2022
O ×1 at 0.8920 0.7754 0.0555
O ×1 at 0.7643 0.4053 0.7112
O ×1 at 0.5971 0.2563 0.0434
O ×1 at 0.6075 0.2291 0.5413
O ×1 at 0.4431 0.0766 0.3268
O ×1 at 0.8055 0.7327 0.5695
O ×1 at 0.5177 0.1005 0.8287
O ×1 at 0.7424 0.8507 0.3204
O ×1 at 0.7514 0.8074 0.8194
O ×1 at 0.2324 0.1800 0.1900
O ×1 at 0.2475 0.1201 0.6848
O ×1 at 0.4816 0.9072 0.1684
O ×1 at 0.5606 0.9207 0.6605
O ×1 at 0.4115 0.7595 0.4633
O ×1 at 0.1344 0.2515 0.4300
O ×1 at 0.4255 0.7557 0.9537
O ×1 at 0.2331 0.5827 0.2831
O ×1 at 0.1331 0.2355 0.9470
O ×1 at 0.2439 0.6068 0.7891
O ×1 at 0.0963 0.4688 0.0869
O ×1 at 0.1046 0.5074 0.5817
Volume 464.0 Å³ per formula unit, formation energy -10415 kJ/mol

### CuAlTe2
Space group Fm-3m (No. 225), 16 atoms in the conventional cell
Cell: a = 6.973 Å
Al ×4 at 0.0000 0.0000 0.0000
Cu ×4 at 0.5000 0.0000 0.0000
Te ×8 at 0.2500 0.2500 0.2500
Volume 84.7 Å³ per formula unit, formation energy 88 kJ/mol

### BaMgCu2YO5
Space group P1 (No. 1), 10 atoms in the conventional cell
Cell: a = 3.568 Å, b = 6.176 Å, c = 7.141 Å, α = 82.83 °, β = 78.65 °, γ = 76.08 °
Ba ×1 at 0.8903 0.8377 0.9421
Y ×1 at 0.0132 0.1001 0.4818
Mg ×1 at 0.7050 0.6836 0.4468
Cu ×1 at 0.4235 0.3458 0.8184
Cu ×1 at 0.5168 0.3436 0.1793
O ×1 at 0.1415 0.7357 0.5501
O ×1 at 0.4193 0.1103 0.6902
O ×1 at 0.9200 0.4232 0.2950
O ×1 at 0.6168 0.0218 0.2889
O ×1 at 0.5036 0.5482 0.9620
Volume 149.2 Å³ per formula unit, formation energy -2226 kJ/mol